Ta2O5 with oxides of group 3 (computed, ±10 kJ/mol)

element,reaction,reaction energy per formula unit formed (kJ/mol)
Sc,Sc2O3 + Ta2O5 -> 2 ScTaO4,-47
Y,Y2O3 + Ta2O5 -> 2 YTaO4,-91
La,La2O3 + Ta2O5 -> 2 LaTaO4,-112

H2O with oxides of group 3 (±5 kcal/mol)

| element | reaction | reaction energy per formula unit formed (kcal/mol) | change in volume (%) |
| --- | --- | --- | --- |
| Sc | Sc2O3 + 3 H2O -> 2 ScH3O3 | -3 | -21.1 |
| Y | Y2O3 + 3 H2O -> 2 YH3O3 | -8 | -29.1 |
| La | La2O3 + 3 H2O -> 2 LaH3O3 | -17 | -19.7 |

H2O with oxides of group 13 (±3 kcal/mol)

- B: reaction B2O3 + H2O → 2 HBO2, reaction energy per formula unit formed -4 kcal/mol, change in volume -13.6 %
- Al: reaction Al2O3 + H2O → 2 AlHO2, reaction energy per formula unit formed -3 kcal/mol, change in volume -20.5 %
- Ga: reaction Ga2O3 + H2O → 2 GaHO2, reaction energy per formula unit formed -2 kcal/mol, change in volume -22.1 %
- In: reaction In2O3 + H2O → 2 InHO2, reaction energy per formula unit formed -2 kcal/mol, change in volume -17.5 %

H2O with oxides of the lanthanides

element,reaction,energy per formula unit of product (kcal/mol)
La,La2O3 + H2O = 2 LaHO2,-8
Nd,Nd2O3 + H2O = 2 NdHO2,-6
Sm,Sm2O3 + H2O = 2 SmHO2,-6
Gd,Gd2O3 + H2O = 2 GdHO2,-5
Tb,Tb2O3 + H2O = 2 TbHO2,-5
Dy,Dy2O3 + H2O = 2 DyHO2,-1
Ho,Ho2O3 + H2O = 2 HoHO2,-5
Er,Er2O3 + H2O = 2 ErHO2,-5
Tm,Tm2O3 + H2O = 2 TmHO2,-2
Yb,Yb2O3 + H2O = 2 YbHO2,-4
Lu,Lu2O3 + H2O = 2 LuHO2,-3

Rh2O3 with oxides of group 3 (±8 kJ/mol)

| element | reaction | reaction energy per formula unit formed (kJ/mol) |
| --- | --- | --- |
| Sc | Sc2O3 + Rh2O3 = 2 ScRhO3 | 2 |
| Y | Y2O3 + Rh2O3 = 2 YRhO3 | -30 |
| La | La2O3 + Rh2O3 = 2 LaRhO3 | -50 |

SO3 with oxides of the pnictogens (±0.3 eV)

| element | reaction | energy per formula unit of product (eV) | change in volume (%) |
| --- | --- | --- | --- |
| As | As2O3 + 2 SO3 -> As2S2O9 | -1.22 | -1.2 |
| Sb | Sb2O3 + 2 SO3 -> Sb2S2O9 | -2.35 | -3.0 |
| Bi | Bi2O3 + 2 SO3 -> Bi2S2O9 | -3.66 | -5.2 |